## CdIn3 polymorphs (calculated, ±0.6 kcal/mol)

A) Fm-3m, 99.6 Å³ per formula unit, energy above the lowest 1.6 kcal/mol; a = 7.358 Å
   Cd (0.500, 0.500, 0.000): 8 In at 3.19 Å
   In (0.750, 0.750, 0.250): 4 Cd at 3.19 Å, 4 In at 3.19 Å
   In (0.000, 0.000, 0.500): 8 In at 3.19 Å

B) P6_3/mmc, 98.7 Å³ per formula unit, energy above the lowest 0.0 kcal/mol; a = 6.501 Å, c = 5.395 Å
   Cd (0.667, 0.333, 0.250): 12 In at 3.25–3.28 Å
   In (0.336, 0.168, 0.750): 8 In at 3.23–3.29 Å, 4 Cd at 3.25–3.28 Å

* * *

## G2CdIn (Fm-3m), G = Ce, Pm, Ho, Er, Tm, Yb and Lu (±1.2 kcal/mol per atom)

compound	a (Å)	formation energy (kcal/mol)
Ce2CdIn	7.720	−43
Pm2CdIn	7.576	−47
Ho2CdIn	7.373	−47
Er2CdIn	7.346	−45
Tm2CdIn	7.329	−44
Yb2CdIn	7.571	−42
Lu2CdIn	7.271	−40

* * *

## Crystal structure (±5 kJ/mol per atom)

La2CdIn
Space group Fm-3m (No. 225), 16 atoms in the conventional cell
Cell: a = 7.824 Å
La ×8 at 0.2500 0.7500 0.7500; neighbours 4 In at 3.39 Å, 4 Cd at 3.39 Å, 6 La at 3.91 Å
Cd ×4 at 0.5000 0.5000 0.0000; neighbours 8 La at 3.39 Å
In ×4 at 0.5000 0.0000 0.0000; neighbours 8 La at 3.39 Å
Volume 119.7 Å³ per formula unit, formation energy -190 kJ/mol

* * *

## Li2CdIn polymorphs (±7 meV/atom)

A) Fm-3m, 71.2 Å³ per formula unit, energy above the lowest 37 meV/atom; a = 6.578 Å
   Li (0.750, 0.250, 0.250): 4 In at 2.85 Å, 4 Cd at 2.85 Å
   Cd (0.000, 0.000, 0.000): 8 Li at 2.85 Å, 6 In at 3.29 Å
   In (0.000, 0.000, 0.500): 8 Li at 2.85 Å, 6 Cd at 3.29 Å

B) F-43m, 73.6 Å³ per formula unit, energy above the lowest 0 meV/atom; a = 6.654 Å
   Li (0.500, 0.500, 0.500): 4 Li at 2.88 Å, 4 In at 2.88 Å, 6 Cd at 3.33 Å
   Li (0.250, 0.250, 0.250): 4 Cd at 2.88 Å, 4 Li at 2.88 Å, 6 In at 3.33 Å
   Cd (0.500, 0.000, 0.500): 4 In at 2.88 Å, 10 Li at 2.88–3.33 Å
   In (0.750, 0.250, 0.250): 4 Cd at 2.88 Å, 10 Li at 2.88–3.33 Å

C) P4/mmm, 71.4 Å³ per formula unit, energy above the lowest 41 meV/atom; a = 4.642 Å, c = 3.315 Å
   Li (0.500, 0.000, 0.000): 4 Cd at 2.85 Å, 4 In at 2.85 Å
   Cd (0.500, 0.500, 0.500): 8 Li at 2.85 Å, 4 In at 3.28 Å, 2 Cd at 3.31 Å
   In (0.000, 0.000, 0.500): 8 Li at 2.85 Å, 4 Cd at 3.28 Å, 2 In at 3.31 Å

* * *

## NaCd2In polymorphs (±0.6 kcal/mol)

1) Fm-3m, 90.1 Å³ per formula unit, energy above the lowest 0.0 kcal/mol
   Na: 8 Cd at 3.08 Å, 6 In at 3.56 Å
   Cd: 4 In at 3.08 Å, 4 Na at 3.08 Å, 6 Cd at 3.56 Å
   In: 8 Cd at 3.08 Å, 6 Na at 3.56 Å
2) P4/mmm, 91.4 Å³ per formula unit, energy above the lowest 1.1 kcal/mol
   Na: 8 Cd at 3.17 Å, 4 In at 3.22 Å
   Cd: 4 Na at 3.17 Å, 4 In at 3.17 Å, 4 Cd at 3.22 Å
   In: 8 Cd at 3.17 Å, 4 Na at 3.22 Å

* * *

## CdIn2Se4 polymorphs (±5 kJ/mol)

A) Fd-3m, 180.5 Å³ per formula unit, energy above the lowest 18.2 kJ/mol; a = 11.303 Å; origin choice 2
   Cd (0.375, 0.875, 0.875): 4 Se at 2.63 Å
   In (0.000, 0.250, 0.250): 6 Se at 2.73 Å
   Se (0.741, 0.741, 0.241): 1 Cd at 2.63 Å, 3 In at 2.73 Å
B) I-4m2, 170.9 Å³ per formula unit, energy above the lowest 141.5 kJ/mol; a = 5.626 Å, c = 10.801 Å
   Cd (0.500, 0.000, 0.250): 6 Se at 2.79–2.81 Å
   In (0.000, 0.500, 0.250): 6 Se at 2.61–2.81 Å
   In (0.000, 0.000, 0.000): 6 Se at 2.62–2.81 Å
   Se (0.000, 0.000, 0.243): 3 In at 2.62–2.81 Å, 2 Cd at 2.81 Å
   Se (0.000, 0.500, 0.491): 3 In at 2.61–2.81 Å, 1 Cd at 2.79 Å
C) I-42m, 193.5 Å³ per formula unit, energy above the lowest 0.5 kJ/mol; a = 5.739 Å, c = 11.752 Å
   Cd (0.000, 0.000, 0.000): 4 Se at 2.64 Å
   In (0.500, 0.000, 0.750): 4 Se at 2.59 Å
   Se (0.779, 0.221, 0.615): 2 In at 2.59 Å, 1 Cd at 2.64 Å
D) I-4, 195.1 Å³ per formula unit, energy above the lowest 0.0 kJ/mol; a = 5.832 Å, c = 11.471 Å
   Cd (0.500, 0.500, 0.000): 4 Se at 2.64 Å
   In (0.500, 0.500, 0.500): 4 Se at 2.58 Å
   In (0.000, 0.500, 0.250): 4 Se at 2.59 Å
   Se (0.277, 0.769, 0.362): 2 In at 2.58 Å, 1 Cd at 2.64 Å
E) P-42m, 195.4 Å³ per formula unit, energy above the lowest 2.5 kJ/mol; a = 5.753 Å, c = 5.905 Å
   Cd (0.500, 0.500, 0.000): 4 Se at 2.63 Å
   In (0.000, 0.500, 0.500): 4 Se at 2.59 Å
   Se (0.224, 0.776, 0.769): 2 In at 2.59 Å, 1 Cd at 2.63 Å

* * *

## KCdF3 polymorphs (±0.8 kcal/mol)

A) Pm-3m, 82.7 Å³ per formula unit, energy above the lowest 3.3 kcal/mol
   K: 12 F at 3.08 Å
   Cd: 6 F at 2.18 Å
   F: 2 Cd at 2.18 Å, 4 K at 3.08 Å
B) Pnma, 79.2 Å³ per formula unit, energy above the lowest 0.0 kcal/mol
   K: 8 F at 2.63–3.00 Å
   Cd: 6 F at 2.20 Å
   F: 2 Cd at 2.21 Å, 3 K at 2.64–3.00 Å
   F: 2 Cd at 2.20 Å, 2 K at 2.63–2.70 Å

* * *

## KCdN polymorphs (±7 meV/atom)

A) P-6m2, 86.1 Å³ per formula unit, relative energy 160 meV/atom
   K: 3 N at 2.89 Å
   Cd: 2 N at 1.98 Å
   N: 2 Cd at 1.98 Å, 3 K at 2.89 Å
B) Cmcm, 68.2 Å³ per formula unit, relative energy 0 meV/atom
   K: 3 N at 2.67–3.10 Å
   Cd: 2 N at 2.04 Å
   N: 2 Cd at 2.04 Å, 3 K at 2.67–3.10 Å
C) Pnma, 50.8 Å³ per formula unit, relative energy 22 meV/atom
   K: 6 N at 2.78–3.48 Å
   Cd: 4 N at 2.39–2.45 Å
   N: 4 Cd at 2.39–2.45 Å, 6 K at 2.78–3.48 Å